# Relaxed crystal structures (calculated, ±1.2 kcal/mol per atom)

SnH6C4N2S2
Space group Pmmn (No. 59), 30 atoms in the conventional cell, origin choice 2
Cell: a = 7.612 Å, b = 9.513 Å, c = 5.544 Å
Sn ×2 at 0.2500 0.7500 0.5544
H ×4 at 0.5197 0.7500 0.8642
H ×8 at 0.5742 0.6556 0.5962
C ×4 at 0.2500 0.5416 0.0867
C ×4 at 0.5131 0.7500 0.6682
S ×4 at 0.2500 0.4627 0.8291
N ×4 at 0.2500 0.5977 0.2761
Volume 200.7 Å³ per formula unit, formation energy 4 kcal/mol

---

Ba2H14C12N4S4O15
Space group C2/c (No. 15), 204 atoms in the conventional cell
Cell: a = 13.043 Å, b = 7.822 Å, c = 22.393 Å, β = 98.25 °
Ba ×8 at 0.8350 0.8714 0.7675
H ×8 at 0.4464 0.2323 0.6432
H ×8 at 0.5942 0.9737 0.7772
H ×8 at 0.4227 0.9573 0.7919
H ×8 at 0.5156 0.6820 0.7844
H ×8 at 0.2570 0.0426 0.8503
H ×8 at 0.6666 0.6760 0.8416
H ×8 at 0.4428 0.4303 0.6404
C ×8 at 0.1612 0.0932 0.5809
C ×8 at 0.1171 0.0434 0.9854
C ×8 at 0.5684 0.9133 0.8891
C ×8 at 0.5908 0.7850 0.9389
C ×8 at 0.6323 0.6500 0.0355
C ×8 at 0.6888 0.7258 0.6289
S ×8 at 0.6167 0.1411 0.5122
S ×8 at 0.6351 0.6652 0.5074
N ×8 at 0.1570 0.0725 0.0903
N ×8 at 0.5933 0.6185 0.9305
O ×8 at 0.4573 0.3359 0.6685
O ×4 at 0.5000 0.6056 0.7500
O ×8 at 0.5496 0.8546 0.8358
O ×8 at 0.4282 0.0658 0.5957
O ×8 at 0.6880 0.8762 0.6102
O ×8 at 0.3782 0.0121 0.7589
O ×8 at 0.2213 0.1277 0.8221
O ×8 at 0.2109 0.1746 0.6824
Volume 565.2 Å³ per formula unit, formation energy -1089 kcal/mol